# Crystal structure (calculated, from a machine-learned potential, ±0.03 eV/atom)

### Ag2Cr3TaS8
Space group P2_1 (No. 4), 56 atoms in the conventional cell
Cell: a = 7.112 Å, b = 12.133 Å, c = 11.580 Å, β = 94.33 °
Ta ×2 at 0.9695 0.3155 0.3980; neighbours 6 S at 2.31–2.74 Å
Ta ×2 at 0.4820 0.1580 0.1162; neighbours 6 S at 2.30–3.07 Å
Cr ×2 at 0.8045 0.8034 0.1158; neighbours 6 S at 2.32–2.61 Å
Cr ×2 at 0.3085 0.6664 0.3622; neighbours 6 S at 2.39–2.66 Å
Cr ×2 at 0.6894 0.0377 0.3608; neighbours 6 S at 2.36–2.45 Å
Cr ×2 at 0.5557 0.5288 0.1435; neighbours 6 S at 2.33–2.61 Å
Cr ×2 at 0.1804 0.0339 0.3631; neighbours 6 S at 2.37–2.53 Å
Cr ×2 at 0.0548 0.5285 0.1308; neighbours 6 S at 2.34–2.52 Å
Ag ×2 at 0.5196 0.3753 0.4010; neighbours 6 S at 2.46–3.08 Å
Ag ×2 at 0.2906 0.8396 0.1072; neighbours 5 S at 2.49–2.73 Å
Ag ×2 at 0.8070 0.7065 0.3791; neighbours 6 S at 2.46–3.24 Å
Ag ×2 at 0.9143 0.1966 0.1311; neighbours 6 S at 2.49–3.04 Å
S ×2 at 0.9352 0.1220 0.4810; neighbours 3 Cr at 2.38–2.66 Å, 1 Ta at 2.56 Å, 1 Ag at 2.57 Å
S ×2 at 0.7844 0.6170 0.0218; neighbours 1 Ta at 2.44 Å, 3 Cr at 2.47–2.51 Å, 1 Ag at 3.04 Å
S ×2 at 0.2296 0.8479 0.4434; neighbours 1 Ta at 2.43 Å, 2 Cr at 2.46–2.47 Å, 1 Ag at 2.46 Å
S ×2 at 0.4570 0.3424 0.0446; neighbours 1 Ta at 2.39 Å, 2 Cr at 2.57–2.61 Å, 1 Ag at 2.61 Å
S ×2 at 0.4649 0.0949 0.4913; neighbours 3 Cr at 2.38–2.53 Å, 2 Ag at 2.87–2.94 Å
S ×2 at 0.3114 0.5775 0.0016; neighbours 1 Ta at 2.30 Å, 2 Cr at 2.37–2.52 Å, 1 Ag at 2.58 Å
S ×2 at 0.7759 0.8818 0.4875; neighbours 1 Ta at 2.31 Å, 1 Cr at 2.45 Å, 2 Ag at 2.49–2.55 Å
S ×2 at 0.0018 0.3661 0.0226; neighbours 2 Cr at 2.32–2.35 Å, 2 Ag at 2.49–2.51 Å
S ×2 at 0.8471 0.4629 0.2682; neighbours 2 Cr at 2.39–2.56 Å, 1 Ta at 2.45 Å, 2 Ag at 3.08–3.24 Å
S ×2 at 0.9089 0.9733 0.2329; neighbours 3 Cr at 2.36–2.55 Å, 1 Ag at 2.96 Å
S ×2 at 0.3135 0.4937 0.2630; neighbours 3 Cr at 2.33–2.39 Å, 1 Ag at 2.53 Å
S ×2 at 0.4149 0.9934 0.2339; neighbours 2 Cr at 2.37–2.41 Å, 1 Ta at 2.48 Å, 1 Ag at 2.49 Å
S ×2 at 0.1800 0.2136 0.2831; neighbours 1 Cr at 2.37 Å, 2 Ta at 2.42–3.07 Å, 1 Ag at 2.49 Å
S ×2 at 0.0626 0.7044 0.2160; neighbours 3 Cr at 2.35–2.42 Å, 2 Ag at 2.69–2.72 Å
S ×2 at 0.6630 0.2186 0.2809; neighbours 2 Ta at 2.34–2.74 Å, 1 Cr at 2.38 Å, 2 Ag at 2.60 Å
S ×2 at 0.5460 0.7063 0.2273; neighbours 3 Cr at 2.37–2.61 Å, 2 Ag at 2.46–2.73 Å
Volume 249.1 Å³ per formula unit, formation energy -0.604 eV/atom